Crystal structure (calculated, from a machine-learned potential, ±0.03 eV per atom)

### BSbO3
Space group P-1 (No. 2), 10 atoms in the conventional cell
Cell: a = 4.634 Å, b = 4.740 Å, c = 6.296 Å, α = 79.63 °, β = 76.10 °, γ = 86.02 °
B ×2; neighbours 3 O at 1.36–1.39 Å
Sb ×2; neighbours 3 O at 1.97–2.02 Å
O ×2; neighbours 1 B at 1.39 Å, 1 Sb at 2.00 Å
O ×2; neighbours 1 B at 1.36 Å, 1 Sb at 2.02 Å
O ×2; neighbours 1 B at 1.37 Å, 1 Sb at 1.97 Å
Volume 66.0 Å³ per formula unit, formation energy -10.16 eV per formula unit

---

Crystal structures (±0.05 eV/atom)

### Ho2Ni7
Space group R-3m (No. 166), 54 atoms in the conventional cell
Cell: a = 4.902 Å, c = 35.952 Å
Ho ×6 at 0.0000 0.0000 0.9494
Ho ×6 at 0.0000 0.0000 0.8528
Ni ×3 at 0.6667 0.3333 0.8333
Ni ×6 at 0.0000 0.0000 0.7218
Ni ×6 at 0.6667 0.3333 0.9449
Ni ×9 at 0.8333 0.6667 0.6667
Ni ×18 at 0.0013 0.5007 0.8900
Volume 124.7 Å³ per formula unit, formation energy -0.383 eV/atom

---

### NaBa4CuC2O10
Space group I-42m (No. 121), 36 atoms in the conventional cell
Cell: a = 5.803 Å, c = 15.303 Å
Ba ×8 at 0.5000 0.0000 0.6173
Na ×2 at 0.5000 0.5000 0.5000
Cu ×2 at 0.5000 0.5000 0.0000
C ×4 at 0.5000 0.5000 0.7329
O ×8 at 0.1371 0.8629 0.7267
O ×4 at 0.0000 0.0000 0.8517
O ×8 at 0.2760 0.7240 0.9976
Volume 257.6 Å³ per formula unit, formation energy -2.374 eV/atom

---

### Li6Co5Fe3O16
Space group Pm (No. 6), 30 atoms in the conventional cell
Cell: a = 5.097 Å, b = 2.843 Å, c = 18.626 Å, β = 95.01 °
Li ×1 at 0.0145 0.5000 0.9906
Li ×1 at 0.2284 0.5000 0.7618
Li ×1 at 0.3705 0.0000 0.6236
Li ×1 at 0.5191 0.5000 0.4864
Li ×1 at 0.7271 0.5000 0.2667
Li ×1 at 0.8769 0.0000 0.1291
Fe ×1 at 0.6193 0.5000 0.8776
Fe ×1 at 0.7407 0.0000 0.7487
Fe ×1 at 0.8765 0.5000 0.6195
Co ×1 at 0.0102 0.0000 0.4942
Co ×1 at 0.1264 0.5000 0.3720
Co ×1 at 0.2445 0.0000 0.2496
Co ×1 at 0.3784 0.5000 0.1291
Co ×1 at 0.5063 0.0000 0.0075
O ×1 at 0.0434 0.0000 0.6821
O ×1 at 0.1709 0.5000 0.5522
O ×1 at 0.0957 0.5000 0.1895
O ×1 at 0.3562 0.5000 0.9532
O ×1 at 0.2741 0.0000 0.4303
O ×1 at 0.2313 0.0000 0.0703
O ×1 at 0.4527 0.0000 0.8150
O ×1 at 0.3840 0.5000 0.3062
O ×1 at 0.5764 0.5000 0.6817
O ×1 at 0.5275 0.0000 0.1886
O ×1 at 0.7785 0.0000 0.9453
O ×1 at 0.7192 0.0000 0.5532
O ×1 at 0.6587 0.5000 0.0674
O ×1 at 0.8970 0.5000 0.8081
O ×1 at 0.8689 0.5000 0.4378
O ×1 at 0.9760 0.0000 0.3129
Volume 268.8 Å³ per formula unit, formation energy -1.672 eV/atom

---

### CePrHg2
Space group Fm-3m (No. 225), 16 atoms in the conventional cell
Cell: a = 7.590 Å
Ce ×4 at 0.0000 0.0000 0.5000
Pr ×4 at 0.0000 0.0000 0.0000
Hg ×8 at 0.2500 0.7500 0.7500
Volume 109.3 Å³ per formula unit, formation energy -0.599 eV/atom